# Bond lengths by coordination number (calculated)

bond,neighbours,"average length, median (Å)","average length, middle 80% (Å)",crystals,example
La–N,6,2.60,2.45–2.69,17,La3B2N4
Ce–N,6,2.49,2.39–2.58,16,CeN2
Pr–N,6,2.53,2.47–2.61,6,CoPrC6N6
Nd–N,6,2.55,2.46–2.57,5,CeNdN2
Eu–N,6,2.61,2.50–2.65,4,Ba8EuB6N12
Gd–N,6,2.50,2.48–2.57,7,GdThN2
Tb–N,6,2.42,2.26–2.48,4,TbN
Dy–N,6,2.44,2.30–2.48,4,Dy2N3
Ho–N,6,2.43,2.31–2.45,4,HoN
Er–N,6,2.42,2.33–2.43,6,CoErC6N6
Lu–N,6,2.30,2.28–2.37,5,Lu2C3N6

# Lowest-energy products of mixtures of solids, 0 K

LaN + Sr3N2: no products of lower energy found
Pm2Se3 + 2 Li -> Li2Se + 2 PmSe   −1.92 ± 0.3 eV
CdF2 + Be -> Cd + BeF2   −3.42 ± 0.08 eV